Relaxed crystal structures (calculated, ±5 kJ/mol per atom)

MnC2N2S2O12
Space group P1 (No. 1), 19 atoms in the conventional cell
Cell: a = 6.115 Å, b = 7.277 Å, c = 7.782 Å, α = 69.97 °, β = 69.68 °, γ = 75.97 °
Mn ×1; neighbours 4 O at 1.57–1.83 Å
C ×1; neighbours 1 N at 1.16 Å, 1 C at 1.38 Å
C ×1; neighbours 1 N at 1.16 Å, 1 C at 1.38 Å
S ×1; neighbours 4 O at 1.42–1.53 Å
S ×1; neighbours 3 O at 1.42 Å
N ×1; neighbours 1 C at 1.16 Å
N ×1; neighbours 1 C at 1.16 Å
O ×1; neighbours 1 S at 1.42 Å
O ×1; neighbours 1 O at 1.21 Å
O ×1; neighbours 1 S at 1.46 Å
O ×1; neighbours 1 S at 1.42 Å
O ×1; neighbours 1 S at 1.49 Å
O ×1; neighbours 1 S at 1.42 Å
O ×1; neighbours 1 S at 1.53 Å, 1 Mn at 1.83 Å
O ×1; neighbours 1 S at 1.42 Å
O ×1; neighbours 1 Mn at 1.57 Å
O ×1; neighbours 1 Mn at 1.58 Å
O ×1; neighbours 1 O at 1.21 Å
O ×1; neighbours 1 Mn at 1.58 Å
Volume 302.1 Å³ per formula unit, formation energy -934 kJ/mol

---

Zn4Mn12CN3
Space group P4/mmm (No. 123), 20 atoms in the conventional cell
Cell: a = 3.905 Å, c = 15.653 Å
Mn ×2; neighbours 1 N at 1.96 Å, 1 C at 1.96 Å, 8 Mn at 2.75 Å, 4 Zn at 2.76 Å
Mn ×2; neighbours 2 N at 1.95 Å, 4 Zn at 2.76 Å, 8 Mn at 2.76 Å
Mn ×2; neighbours 2 C at 1.95 Å, 4 Zn at 2.73 Å, 8 Mn at 2.76 Å
Mn ×4; neighbours 2 N at 1.95 Å, 8 Mn at 2.75–2.77 Å, 4 Zn at 2.77–2.79 Å
Mn ×2; neighbours 2 N at 1.95 Å, 8 Mn at 2.76 Å, 4 Zn at 2.77 Å
Zn ×2; neighbours 12 Mn at 2.73–2.79 Å
Zn ×2; neighbours 12 Mn at 2.76 Å
C ×1; neighbours 6 Mn at 1.95 Å
N ×2; neighbours 6 Mn at 1.95 Å
N ×1; neighbours 6 Mn at 1.95 Å
Volume 238.7 Å³ per formula unit, formation energy -391 kJ/mol

---

Zn2Mn6CN
Space group P4/mmm (No. 123), 10 atoms in the conventional cell
Cell: a = 3.899 Å, c = 7.832 Å
Mn ×2; neighbours 1 N at 1.95 Å, 1 C at 1.96 Å, 4 Zn at 2.76 Å, 8 Mn at 2.76 Å
Mn ×2; neighbours 2 N at 1.95 Å, 8 Mn at 2.76 Å, 4 Zn at 2.79 Å
Mn ×2; neighbours 2 C at 1.95 Å, 4 Zn at 2.73 Å, 8 Mn at 2.76 Å
Zn ×2; neighbours 12 Mn at 2.73–2.79 Å
C ×1; neighbours 6 Mn at 1.95 Å
N ×1; neighbours 6 Mn at 1.95 Å
Volume 119.1 Å³ per formula unit, formation energy -141 kJ/mol

---

Na5Mn2C2P2O14
Space group P2_1/m (No. 11), 50 atoms in the conventional cell
Cell: a = 10.248 Å, b = 6.538 Å, c = 10.289 Å, β = 119.74 °
Na ×2; neighbours 6 O at 2.33–2.58 Å
Na ×4; neighbours 7 O at 2.23–2.68 Å
Na ×4; neighbours 7 O at 2.25–2.99 Å
Mn ×2; neighbours 6 O at 1.90–2.27 Å
Mn ×2; neighbours 6 O at 2.08–2.32 Å
P ×2; neighbours 4 O at 1.54 Å
P ×2; neighbours 4 O at 1.52–1.58 Å
C ×2; neighbours 3 O at 1.25–1.32 Å
C ×2; neighbours 3 O at 1.28–1.30 Å
O ×2; neighbours 1 C at 1.25 Å, 3 Na at 2.25–2.38 Å
O ×2; neighbours 1 C at 1.28 Å, 3 Na at 2.23–2.33 Å
O ×2; neighbours 1 C at 1.32 Å, 1 Mn at 1.93 Å, 3 Na at 2.40–2.58 Å
O ×2; neighbours 1 C at 1.28 Å, 1 Mn at 2.27 Å, 2 Na at 2.44 Å
O ×2; neighbours 1 C at 1.27 Å, 1 Mn at 2.27 Å, 2 Na at 2.31 Å
O ×2; neighbours 1 C at 1.30 Å, 1 Mn at 2.32 Å, 3 Na at 2.37–2.49 Å
O ×4; neighbours 1 P at 1.54 Å, 1 Mn at 2.02 Å, 2 Na at 2.42–2.99 Å
O ×4; neighbours 1 P at 1.53 Å, 1 Mn at 2.08 Å, 3 Na at 2.51–2.75 Å
O ×2; neighbours 1 P at 1.58 Å, 1 Mn at 1.90 Å, 2 Na at 2.51 Å
O ×2; neighbours 1 P at 1.54 Å, 1 Mn at 2.11 Å, 2 Na at 2.31 Å
O ×2; neighbours 1 P at 1.54 Å, 1 Mn at 2.14 Å, 2 Na at 2.48 Å
O ×2; neighbours 1 P at 1.52 Å, 1 Mn at 2.16 Å, 2 Na at 2.35 Å
Volume 299.3 Å³ per formula unit, formation energy -5408 kJ/mol

---

Na3Mn2C2P2O14
Space group Pc (No. 7), 46 atoms in the conventional cell
Cell: a = 10.334 Å, b = 6.240 Å, c = 10.331 Å, β = 119.11 °
Na ×2; neighbours 6 O at 2.14–2.53 Å
Na ×2; neighbours 7 O at 2.22–2.97 Å
Na ×2; neighbours 6 O at 2.21–3.03 Å
Mn ×2; neighbours 6 O at 1.89–1.93 Å, 1 C at 2.35 Å
Mn ×2; neighbours 6 O at 1.91–2.15 Å
P ×2; neighbours 4 O at 1.52–1.55 Å
P ×2; neighbours 4 O at 1.52–1.55 Å
C ×2; neighbours 3 O at 1.23–1.31 Å, 1 Mn at 2.35 Å
C ×2; neighbours 3 O at 1.22–1.34 Å
O ×2; neighbours 1 C at 1.22 Å, 1 Na at 2.14 Å
O ×2; neighbours 1 C at 1.31 Å, 1 Mn at 1.91 Å, 1 Na at 2.53 Å
O ×2; neighbours 1 C at 1.31 Å, 1 Mn at 1.92 Å, 1 Na at 2.46 Å
O ×2; neighbours 1 P at 1.54 Å, 1 Mn at 1.92 Å, 1 Na at 2.40 Å
O ×2; neighbours 1 P at 1.54 Å, 1 Mn at 1.89 Å
O ×2; neighbours 1 P at 1.55 Å, 1 Mn at 1.91 Å, 1 Na at 2.45 Å
O ×2; neighbours 1 P at 1.53 Å, 1 Mn at 1.93 Å, 1 Na at 2.37 Å
O ×2; neighbours 1 P at 1.52 Å, 1 Mn at 2.12 Å, 2 Na at 2.42–2.46 Å
O ×2; neighbours 1 P at 1.55 Å, 1 Mn at 1.92 Å, 2 Na at 2.97–3.03 Å
O ×2; neighbours 1 P at 1.52 Å, 1 Mn at 1.93 Å, 1 Na at 2.48 Å
O ×2; neighbours 1 P at 1.53 Å, 1 Mn at 1.94 Å, 2 Na at 2.48–2.89 Å
O ×2; neighbours 1 C at 1.30 Å, 1 Mn at 2.15 Å, 2 Na at 2.21 Å
O ×2; neighbours 1 C at 1.34 Å, 1 Mn at 1.93 Å, 2 Na at 2.26–2.31 Å
O ×2; neighbours 1 C at 1.23 Å, 2 Na at 2.28–2.30 Å
Volume 291.0 Å³ per formula unit, formation energy -4651 kJ/mol

---

Na3Mn2C2P2O14
Space group P-1 (No. 2), 46 atoms in the conventional cell
Cell: a = 4.995 Å, b = 9.177 Å, c = 12.761 Å, α = 96.99 °, β = 93.43 °, γ = 92.69 °
Na ×2; neighbours 7 O at 2.25–2.86 Å
Na ×2; neighbours 5 O at 2.24–2.66 Å
Na ×2; neighbours 7 O at 2.22–2.82 Å
Mn ×2; neighbours 6 O at 1.90–2.21 Å, 1 C at 2.36 Å
Mn ×2; neighbours 6 O at 1.83–1.94 Å, 1 C at 2.35 Å
P ×2; neighbours 4 O at 1.50–1.56 Å
P ×2; neighbours 4 O at 1.51–1.54 Å
C ×2; neighbours 3 O at 1.22–1.32 Å, 1 Mn at 2.36 Å
C ×2; neighbours 3 O at 1.23–1.32 Å, 1 Mn at 2.35 Å
O ×2; neighbours 1 C at 1.23 Å, 2 Na at 2.25–2.28 Å
O ×2; neighbours 1 C at 1.22 Å, 2 Na at 2.22–2.66 Å
O ×2; neighbours 1 C at 1.31 Å, 1 Mn at 1.97 Å, 2 Na at 2.24–2.82 Å
O ×2; neighbours 1 C at 1.30 Å, 1 Mn at 1.94 Å, 1 Na at 2.35 Å
O ×2; neighbours 1 C at 1.32 Å, 1 Mn at 1.92 Å, 1 Na at 2.38 Å
O ×2; neighbours 1 C at 1.32 Å, 1 Mn at 1.91 Å, 2 Na at 2.29–2.69 Å
O ×2; neighbours 1 P at 1.56 Å, 1 Mn at 1.93 Å, 2 Na at 2.44–2.86 Å
O ×2; neighbours 1 P at 1.50 Å, 1 Mn at 2.21 Å, 1 Na at 2.44 Å
O ×2; neighbours 1 P at 1.51 Å, 1 Mn at 2.18 Å, 2 Na at 2.51–2.62 Å
O ×2; neighbours 1 P at 1.54 Å, 1 Mn at 1.83 Å
O ×2; neighbours 1 P at 1.55 Å, 1 Mn at 1.89 Å, 1 Na at 2.84 Å
O ×2; neighbours 1 P at 1.54 Å, 1 Mn at 1.91 Å, 1 Na at 2.49 Å
O ×2; neighbours 1 P at 1.53 Å, 1 Mn at 1.90 Å, 1 Na at 2.35 Å
O ×2; neighbours 1 P at 1.54 Å, 1 Mn at 1.89 Å, 1 Na at 2.30 Å
Volume 289.3 Å³ per formula unit, formation energy -4673 kJ/mol

---

Crystal structures of LiMn2C2O8 (±8 kJ/mol)

1) P2_1/c, 129.2 Å³ per formula unit, energy above the lowest 3.4 kJ/mol; a = 6.158 Å, b = 9.077 Å, c = 10.836 Å, β = 121.5 °
   Li: 6 O at 1.93–2.29 Å
   Mn: 6 O at 1.85–2.25 Å, 0 to 1 Mn at 2.78 Å
   C: 3 O at 1.21–1.36 Å
   O: 0 to 1 C at 1.21–1.36 Å, 0 to 3 Mn at 1.85–2.25 Å, 0 to 1 Li at 1.93–2.29 Å
2) P2_1/c, 128.7 Å³ per formula unit, energy above the lowest 0.0 kJ/mol; a = 6.175 Å, b = 9.245 Å, c = 9.612 Å, β = 110.2 °
   Li: 6 O at 1.92–2.20 Å
   Mn: 6 O at 1.84–2.30 Å, 0 to 1 Mn at 2.82 Å
   C: 3 O at 1.21–1.38 Å
   O: 0 to 3 Mn at 1.84–2.30 Å, 0 to 1 Li at 1.92–2.20 Å, 0 to 1 C at 1.21–1.38 Å

---

Crystal structures of MnC6O6 (±7 meV/atom)

1) P1, 197.8 Å³ per formula unit, energy above the lowest 147 meV/atom
   Mn: 2 O at 2.10 Å, 2 C at 2.36 Å
   C: 0 to 1 O at 1.12–1.23 Å, 0 to 2 C at 1.25–1.40 Å, 0 to 1 Mn at 2.36 Å
   O: 0 to 1 O at 1.21 Å, 0 to 1 C at 1.12–1.23 Å, 0 to 1 Mn at 2.10 Å
2) P1, 203.4 Å³ per formula unit, energy above the lowest 0 meV/atom
   Mn: 4 C at 2.07–2.08 Å, 3 O at 2.58–2.62 Å
   C: 1 to 2 O at 1.15–1.38 Å, 0 to 1 C at 1.36 Å, 0 to 1 Mn at 2.07–2.08 Å
   O: 1 to 2 C at 1.15–1.38 Å, 0 to 1 Mn at 2.58–2.62 Å

---

Crystal structures of Mg6MnC (±1.2 kcal/mol)

1) Pm, 165.2 Å³ per formula unit, energy above the lowest 0.0 kcal/mol; a = 6.030 Å, b = 4.376 Å, c = 6.768 Å, β = 112.3 °
   Mg (0.424, 0.000, 0.900): 1 C at 2.14 Å, 1 Mn at 2.85 Å, 9 Mg at 3.05–3.14 Å
   Mg (0.109, 0.000, 0.418): 1 C at 2.23 Å, 2 Mn at 2.99–3.09 Å, 8 Mg at 3.02–3.46 Å
   Mg (0.888, 0.000, 0.820): 1 C at 2.21 Å, 1 Mn at 3.01 Å, 7 Mg at 3.05–3.46 Å
   Mg (0.764, 0.500, 0.186): 2 Mn at 2.89 Å, 6 Mg at 3.02–3.12 Å
   Mg (0.226, 0.500, 0.101): 9 Mg at 3.05–3.32 Å, 2 Mn at 3.06 Å
   Mg (0.514, 0.500, 0.606): 2 C at 2.19 Å, 2 Mn at 2.88 Å, 7 Mg at 3.08–3.19 Å
   Mn (0.573, 0.000, 0.353): 1 C at 1.99 Å, 10 Mg at 2.85–3.09 Å
   C (0.502, 0.000, 0.616): 1 Mn at 1.99 Å, 5 Mg at 2.14–2.23 Å

2) Amm2, 151.6 Å³ per formula unit, energy above the lowest 0.6 kcal/mol; a = 3.070 Å, b = 9.544 Å, c = 10.350 Å
   Mg (0.000, 0.656, 0.122): 2 C at 2.42 Å, 1 Mn at 2.71 Å, 8 Mg at 2.99–3.26 Å
   Mg (0.000, 0.500, 0.842): 10 Mg at 3.00–3.26 Å
   Mg (0.500, 0.768, 0.879): 2 Mn at 2.72 Å, 9 Mg at 3.00–3.15 Å
   Mg (0.500, 0.500, 0.584): 2 Mn at 2.94 Å, 6 Mg at 3.07 Å
   Mn (0.000, 0.500, 0.341): 2 C at 1.92 Å, 8 Mg at 2.71–2.94 Å, 2 Mn at 3.07 Å
   C (0.500, 0.500, 0.231): 2 Mn at 1.92 Å, 4 Mg at 2.42 Å

---

MnC4LO4 in P2_1/c (No. 14): L = Cl, Br and I (±3 kJ/mol per atom)

compound: MnC4ClO4, MnC4BrO4, MnC4IO4
a (Å): 9.245, 9.401, 9.652
b (Å): 11.257, 11.428, 11.878
c (Å): 12.450, 12.540, 12.616
β (°): 109.3, 109.0, 108.1
volume per formula unit (Å³): 152.8, 159.3, 171.8
L–Mn distance (Å): 2.38, 2.51, 2.68
formation energy from the elements (kJ/mol): -857, -812, -770

---

Crystal structures of Na5LiMn2C2P2O14 (±17 kJ/mol)

A) Pm, 301.5 Å³ per formula unit, relative energy 0.0 kJ/mol; a = 5.072 Å, b = 6.720 Å, c = 8.849 Å, β = 91.2 °
   Na: 6 to 7 O at 2.26–2.87 Å
   Li: 4 O at 1.97–2.19 Å
   Mn: 5 to 6 O at 2.06–2.29 Å
   P: 4 O at 1.53–1.55 Å
   C: 3 O at 1.28 Å
   O: 0 to 1 C at 1.28 Å, 0 to 1 Li at 1.97–2.19 Å, 2 to 4 Na at 2.26–2.87 Å, 0 to 1 Mn at 2.06–2.29 Å, 0 to 1 P at 1.53–1.55 Å

B) P1, 299.9 Å³ per formula unit, relative energy 1.0 kJ/mol; a = 5.071 Å, b = 8.843 Å, c = 13.374 Å, α = 89.5 °, β = 90.0 °, γ = 89.6 °
   Na: 6 to 7 O at 2.25–2.93 Å
   Li: 4 O at 1.97–2.19 Å
   Mn: 5 to 6 O at 2.06–2.34 Å
   P: 4 O at 1.53–1.55 Å
   C: 3 O at 1.28 Å
   O: 0 to 1 C at 1.28 Å, 1 to 4 Na at 2.25–2.93 Å, 0 to 1 Li at 1.97–2.19 Å, 0 to 1 Mn at 2.06–2.34 Å, 0 to 1 P at 1.53–1.55 Å

C) P-1, 299.5 Å³ per formula unit, relative energy 3.6 kJ/mol; a = 6.667 Å, b = 8.830 Å, c = 10.184 Å, α = 89.9 °, β = 89.8 °, γ = 87.8 °
   Na: 6 to 7 O at 2.25–2.96 Å
   Li: 4 O at 2.02–2.12 Å
   Mn: 6 O at 2.10–2.33 Å
   P: 4 O at 1.53–1.55 Å
   C: 3 O at 1.28 Å
   O: 0 to 1 C at 1.28 Å, 1 to 4 Na at 2.25–2.96 Å, 0 to 1 Li at 2.02–2.12 Å, 0 to 1 Mn at 2.10–2.33 Å, 0 to 1 P at 1.53–1.55 Å

D) P1, 301.1 Å³ per formula unit, relative energy 4.5 kJ/mol; a = 6.700 Å, b = 8.812 Å, c = 10.201 Å, α = 90.5 °, β = 90.2 °, γ = 91.1 °
   Na: 5 to 7 O at 2.23–2.98 Å
   Li: 4 O at 1.99–2.27 Å
   Mn: 6 O at 2.07–2.52 Å
   P: 4 O at 1.53–1.55 Å
   C: 3 O at 1.28 Å
   O: 0 to 1 C at 1.28 Å, 1 to 4 Na at 2.23–2.98 Å, 0 to 1 Li at 1.99–2.27 Å, 0 to 1 Mn at 2.07–2.52 Å, 0 to 1 P at 1.53–1.55 Å

---

Crystal structures of Li3Mn2C4O12 (±3 kcal/mol)

a) P1, 241.7 Å³ per formula unit, energy above the lowest 0.0 kcal/mol
   Li: 4 to 5 O at 1.87–2.33 Å
   Mn: 5 to 6 O at 1.89–2.32 Å, 0 to 1 C at 2.34 Å
   C: 3 O at 1.25–1.32 Å, 0 to 1 Mn at 2.34 Å
   O: 1 C at 1.25–1.32 Å, 0 to 2 Li at 1.87–2.33 Å, 0 to 1 Mn at 1.89–2.32 Å

b) P2_1, 252.9 Å³ per formula unit, energy above the lowest 6.8 kcal/mol
   Li: 3 to 4 O at 1.85–2.09 Å
   Mn: 5 to 6 O at 1.87–2.31 Å
   C: 3 O at 1.24–1.32 Å
   O: 1 C at 1.24–1.32 Å, 0 to 2 Li at 1.85–2.09 Å, 0 to 2 Mn at 1.87–2.31 Å

---

Crystal structures of NaLi5Mn2C2P2O14 (±17 kJ/mol)

A) P1, 275.9 Å³ per formula unit, relative energy 14.4 kJ/mol; a = 6.594 Å, b = 8.668 Å, c = 9.795 Å, α = 94.1 °, β = 92.4 °, γ = 98.3 °
   Na: 6 to 8 O at 2.22–3.05 Å
   Li: 3 to 4 O at 1.88–2.12 Å
   Mn: 5 to 6 O at 2.09–2.61 Å
   P: 4 O at 1.52–1.56 Å
   C: 3 O at 1.27–1.29 Å
   O: 0 to 1 C at 1.27–1.29 Å, 0 to 3 Li at 1.88–2.12 Å, 0 to 2 Na at 2.22–3.05 Å, 0 to 1 Mn at 2.09–2.61 Å, 0 to 1 P at 1.52–1.56 Å
B) P-1, 275.3 Å³ per formula unit, relative energy 0.6 kJ/mol; a = 6.522 Å, b = 8.509 Å, c = 9.998 Å, α = 96.0 °, β = 92.6 °, γ = 92.4 °
   Na: 6 O at 2.23–2.60 Å
   Li: 4 to 5 O at 1.87–2.40 Å
   Mn: 6 O at 2.09–2.42 Å
   P: 4 O at 1.51–1.55 Å
   C: 3 O at 1.27–1.30 Å
   O: 0 to 1 C at 1.27–1.30 Å, 0 to 3 Li at 1.87–2.40 Å, 0 to 1 Na at 2.23–2.60 Å, 0 to 1 Mn at 2.09–2.42 Å, 0 to 1 P at 1.51–1.55 Å
C) P1, 276.4 Å³ per formula unit, relative energy 0.0 kJ/mol; a = 4.938 Å, b = 8.593 Å, c = 13.173 Å, α = 96.2 °, β = 90.5 °, γ = 95.7 °
   Na: 7 O at 2.24–2.91 Å
   Li: 3 to 5 O at 1.83–2.42 Å
   Mn: 5 to 6 O at 2.07–2.52 Å
   P: 4 O at 1.52–1.56 Å
   C: 3 O at 1.26–1.30 Å
   O: 0 to 1 C at 1.26–1.30 Å, 0 to 3 Li at 1.83–2.42 Å, 0 to 2 Na at 2.24–2.91 Å, 0 to 1 Mn at 2.07–2.52 Å, 0 to 1 P at 1.52–1.56 Å
D) P1, 276.8 Å³ per formula unit, relative energy 12.6 kJ/mol; a = 6.586 Å, b = 8.497 Å, c = 9.968 Å, α = 95.9 °, β = 91.2 °, γ = 93.4 °
   Na: 6 to 7 O at 2.19–2.98 Å
   Li: 4 to 5 O at 1.87–2.40 Å
   Mn: 6 O at 2.09–2.44 Å
   P: 4 O at 1.52–1.56 Å
   C: 3 O at 1.27–1.29 Å
   O: 0 to 1 C at 1.27–1.29 Å, 1 to 3 Li at 1.87–2.40 Å, 0 to 1 Na at 2.19–2.98 Å, 0 to 1 Mn at 2.09–2.44 Å, 0 to 1 P at 1.52–1.56 Å
E) P1, 278.4 Å³ per formula unit, relative energy 9.2 kJ/mol; a = 6.556 Å, b = 8.561 Å, c = 10.022 Å, α = 95.6 °, β = 91.7 °, γ = 95.5 °
   Na: 6 to 7 O at 2.21–3.04 Å
   Li: 4 to 5 O at 1.86–2.47 Å
   Mn: 5 to 6 O at 2.08–2.63 Å
   P: 4 O at 1.52–1.55 Å
   C: 3 O at 1.26–1.31 Å
   O: 0 to 1 C at 1.26–1.31 Å, 0 to 3 Li at 1.86–2.47 Å, 0 to 2 Na at 2.21–3.04 Å, 0 to 1 Mn at 2.08–2.63 Å, 0 to 1 P at 1.52–1.55 Å
F) P2_1, 274.4 Å³ per formula unit, relative energy 16.4 kJ/mol; a = 8.494 Å, b = 6.535 Å, c = 9.936 Å, β = 95.8 °
   Na: 7 O at 2.28–3.04 Å
   Li: 4 to 5 O at 1.87–2.47 Å
   Mn: 6 O at 2.09–2.42 Å
   P: 4 O at 1.52–1.55 Å
   C: 3 O at 1.28–1.29 Å
   O: 0 to 1 C at 1.28–1.29 Å, 1 to 3 Li at 1.87–2.47 Å, 0 to 1 Na at 2.28–3.04 Å, 0 to 1 Mn at 2.09–2.42 Å, 0 to 1 P at 1.52–1.55 Å